Relaxed crystal structures (computed, from a machine-learned potential, ±5 kJ/mol per atom)

Ba2CaMoN4
Space group Pbca (No. 61), 64 atoms in the conventional cell
Cell: a = 9.881 Å, b = 11.868 Å, c = 10.318 Å
Ba ×8 at 0.8784 0.1449 0.0333; neighbours 7 N at 2.70–3.21 Å
Ba ×8 at 0.6905 0.3847 0.2364; neighbours 7 N at 2.68–3.45 Å
Ca ×8 at 0.5324 0.1038 0.1176; neighbours 5 N at 2.41–2.56 Å
Mo ×8 at 0.7142 0.1213 0.4051; neighbours 4 N at 1.86–1.87 Å
N ×8 at 0.5831 0.0279 0.3298; neighbours 1 Mo at 1.87 Å, 1 Ca at 2.42 Å, 4 Ba at 2.83–3.27 Å
N ×8 at 0.8271 0.1945 0.2883; neighbours 1 Mo at 1.86 Å, 1 Ca at 2.49 Å, 3 Ba at 2.68–3.21 Å
N ×8 at 0.8269 0.4683 0.0080; neighbours 1 Mo at 1.87 Å, 2 Ca at 2.41–2.56 Å, 3 Ba at 2.89–3.31 Å
N ×8 at 0.6287 0.2722 0.0111; neighbours 1 Mo at 1.87 Å, 1 Ca at 2.47 Å, 4 Ba at 2.70–3.45 Å
Volume 151.2 Å³ per formula unit, formation energy -767 kJ/mol

BaCaMo4O8
Space group C2/m (No. 12), 28 atoms in the conventional cell
Cell: a = 6.216 Å, b = 8.899 Å, c = 7.021 Å, β = 91.87 °
Ba ×2 at 0.0000 0.0000 0.5000; neighbours 12 O at 2.60–3.56 Å
Ca ×2 at 0.0000 0.0000 0.0000; neighbours 6 O at 2.29–2.34 Å
Mo ×8 at 0.5267 0.1391 0.2275; neighbours 4 O at 1.84–2.16 Å, 1 Mo at 2.48 Å
O ×4 at 0.2720 0.0000 0.2272; neighbours 2 Mo at 2.01 Å, 1 Ca at 2.29 Å, 1 Ba at 2.60 Å
O ×8 at 0.8144 0.1706 0.1884; neighbours 2 Mo at 1.84–2.16 Å, 1 Ca at 2.34 Å, 1 Ba at 2.87 Å
O ×4 at 0.5000 0.1953 0.5000; neighbours 2 Mo at 1.99 Å, 3 Ba at 2.71–3.56 Å
Volume 194.1 Å³ per formula unit, formation energy -2547 kJ/mol

BaSrCaMoO6
Space group F-43m (No. 216), 40 atoms in the conventional cell
Cell: a = 8.279 Å
Ba ×4 at 0.2500 0.2500 0.2500; neighbours 12 O at 2.93 Å
Sr ×4 at 0.7500 0.7500 0.7500; neighbours 12 O at 2.93 Å
Ca ×4 at 0.0000 0.5000 0.5000; neighbours 6 O at 2.23 Å
Mo ×4 at 0.5000 0.5000 0.5000; neighbours 6 O at 1.91 Å
O ×24 at 0.2698 0.5000 0.5000; neighbours 1 Mo at 1.91 Å, 1 Ca at 2.23 Å, 2 Ba at 2.93 Å, 2 Sr at 2.93 Å
Volume 141.9 Å³ per formula unit, formation energy -2803 kJ/mol
Same arrangement of atoms: BaInFeWO6, NaLaGdSbO6, BaNdEuNbO6, KBiHfNbO6

BaSr3Ca2Mo2O12
Space group P1 (No. 1), 20 atoms in the conventional cell
Cell: a = 5.779 Å, b = 5.832 Å, c = 9.987 Å, α = 73.23 °, β = 89.60 °, γ = 60.61 °
Ba ×1 at 0.6237 0.7514 0.8757; neighbours 12 O at 2.62–3.25 Å
Sr ×1 at 0.1136 0.7675 0.3696; neighbours 12 O at 2.50–3.38 Å
Sr ×1 at 0.8872 0.2322 0.6242; neighbours 12 O at 2.51–3.38 Å
Sr ×1 at 0.3826 0.2381 0.1243; neighbours 12 O at 2.52–3.35 Å
Ca ×1 at 0.2522 0.5011 0.7462; neighbours 6 O at 2.26–2.29 Å
Ca ×1 at 0.7497 0.4993 0.2523; neighbours 6 O at 2.26–2.29 Å
Mo ×1 at 0.9997 0.9987 0.0026; neighbours 6 O at 1.91–1.92 Å
Mo ×1 at 0.5000 0.0021 0.4971; neighbours 6 O at 1.90–1.92 Å
O ×1 at 0.0654 0.2827 0.8948; neighbours 1 Mo at 1.91 Å, 1 Ca at 2.29 Å, 2 Ba at 2.62–3.25 Å, 2 Sr at 2.82–3.04 Å
O ×1 at 0.5285 0.3135 0.3916; neighbours 1 Mo at 1.90 Å, 1 Ca at 2.28 Å, 4 Sr at 2.50–3.38 Å
O ×1 at 0.3535 0.1831 0.6351; neighbours 1 Mo at 1.92 Å, 1 Ca at 2.26 Å, 3 Sr at 2.57–3.28 Å, 1 Ba at 2.69 Å
O ×1 at 0.8538 0.1848 0.1391; neighbours 1 Mo at 1.92 Å, 1 Ca at 2.26 Å, 3 Sr at 2.58–3.22 Å, 1 Ba at 3.21 Å
O ×1 at 0.6362 0.2016 0.9056; neighbours 1 Mo at 1.92 Å, 1 Ca at 2.27 Å, 2 Sr at 2.62–3.15 Å, 2 Ba at 2.76–3.10 Å
O ×1 at 0.1382 0.1722 0.4033; neighbours 1 Mo at 1.92 Å, 1 Ca at 2.27 Å, 4 Sr at 2.55–3.32 Å
O ×1 at 0.4767 0.6870 0.6082; neighbours 1 Mo at 1.92 Å, 1 Ca at 2.29 Å, 3 Sr at 2.51–3.38 Å, 1 Ba at 2.99 Å
O ×1 at 0.9671 0.6904 0.1125; neighbours 1 Mo at 1.91 Å, 1 Ca at 2.29 Å, 3 Sr at 2.52–3.35 Å, 1 Ba at 2.92 Å
O ×1 at 0.1165 0.8221 0.8612; neighbours 1 Mo at 1.91 Å, 1 Ca at 2.29 Å, 2 Sr at 2.60–3.26 Å, 2 Ba at 2.75–3.07 Å
O ×1 at 0.6395 0.8302 0.3565; neighbours 1 Mo at 1.91 Å, 1 Ca at 2.27 Å, 4 Sr at 2.58–3.34 Å
O ×1 at 0.8617 0.8250 0.5940; neighbours 1 Mo at 1.92 Å, 1 Ca at 2.28 Å, 3 Sr at 2.55–3.31 Å, 1 Ba at 3.13 Å
O ×1 at 0.3543 0.8167 0.1063; neighbours 1 Mo at 1.91 Å, 1 Ca at 2.26 Å, 3 Sr at 2.60–3.25 Å, 1 Ba at 2.78 Å
Volume 277.1 Å³ per formula unit, formation energy -5643 kJ/mol

Ba3SrCa2Mo2O12
Space group P-4m2 (No. 115), 20 atoms in the conventional cell
Cell: a = 5.877 Å, c = 8.310 Å
Ba ×1 at 0.5000 0.5000 0.0000; neighbours 12 O at 2.94–2.97 Å
Ba ×1 at 0.0000 0.0000 0.0000; neighbours 12 O at 2.94 Å
Ba ×1 at 0.5000 0.5000 0.5000; neighbours 12 O at 2.93 Å
Sr ×1 at 0.0000 0.0000 0.5000; neighbours 12 O at 2.92–2.94 Å
Ca ×2 at 0.0000 0.5000 0.2492; neighbours 6 O at 2.24–2.26 Å
Mo ×2 at 0.0000 0.5000 0.7464; neighbours 6 O at 1.90–1.92 Å
O ×2 at 0.0000 0.5000 0.5182; neighbours 1 Mo at 1.90 Å, 1 Ca at 2.24 Å, 2 Ba at 2.94 Å, 2 Sr at 2.94 Å
O ×2 at 0.5000 0.0000 0.0225; neighbours 1 Mo at 1.92 Å, 1 Ca at 2.26 Å, 4 Ba at 2.94 Å
O ×8 at 0.2692 0.2285 0.2535; neighbours 1 Mo at 1.91 Å, 1 Ca at 2.25 Å, 1 Sr at 2.92 Å, 3 Ba at 2.93–2.97 Å
Volume 287.1 Å³ per formula unit, formation energy -5655 kJ/mol

Ba2CaN2
Space group Pmmn (No. 59), 10 atoms in the conventional cell, origin choice 2
Cell: a = 5.694 Å, b = 11.503 Å, c = 3.622 Å
Ba ×4 at 0.7500 0.0632 0.7959; neighbours 4 N at 2.49–2.92 Å
Ca ×2 at 0.7500 0.7500 0.8124; neighbours 4 N at 2.45–2.58 Å
N ×4 at 0.7500 0.5985 0.3385; neighbours 2 Ca at 2.45–2.58 Å, 4 Ba at 2.49–2.92 Å
Volume 118.6 Å³ per formula unit, formation energy -230 kJ/mol